Crystal structures (calculated, ±5 kJ/mol per atom)

BaSrCeBiO6
Space group F-43m (No. 216), 40 atoms in the conventional cell
Cell: a = 8.722 Å
Ba ×4; neighbours 12 O at 3.08 Å
Sr ×4; neighbours 12 O at 3.08 Å
Ce ×4; neighbours 6 O at 2.19 Å
Bi ×4; neighbours 6 O at 2.17 Å
O ×24; neighbours 1 Bi at 2.17 Å, 1 Ce at 2.19 Å, 2 Sr at 3.08 Å, 2 Ba at 3.08 Å
Volume 165.9 Å³ per formula unit, formation energy -2512 kJ/mol

Nd2Cu9In3
Space group Pnnm (No. 58), 56 atoms in the conventional cell
Cell: a = 10.604 Å, b = 16.835 Å, c = 5.115 Å
Nd ×4; neighbours 14 Cu at 2.92–3.54 Å, 5 In at 3.03–3.43 Å, 2 Nd at 4.89 Å
Nd ×2; neighbours 14 Cu at 3.00–3.38 Å, 6 In at 3.02–3.32 Å
Nd ×2; neighbours 12 Cu at 3.05–3.31 Å, 6 In at 3.39 Å, 4 Nd at 4.89 Å
In ×4; neighbours 10 Cu at 2.65–3.13 Å, 4 Nd at 3.23–3.40 Å
In ×4; neighbours 10 Cu at 2.64–3.09 Å, 4 Nd at 3.34–3.43 Å
In ×4; neighbours 8 Cu at 2.59–2.91 Å, 3 Nd at 3.02 Å, 1 In at 3.22 Å
Cu ×8; neighbours 6 Cu at 2.48–2.64 Å, 3 In at 2.62–2.84 Å, 3 Nd at 3.08–3.54 Å
Cu ×4; neighbours 5 Cu at 2.51–3.06 Å, 3 In at 2.64–3.13 Å, 3 Nd at 2.92–3.08 Å
Cu ×4; neighbours 3 Cu at 2.49–2.64 Å, 4 In at 2.65–3.09 Å, 3 Nd at 2.94–3.05 Å
Cu ×8; neighbours 6 Cu at 2.49–2.66 Å, 3 In at 2.59–2.76 Å, 3 Nd at 3.31–3.46 Å
Cu ×4; neighbours 6 Cu at 2.56–3.06 Å, 3 In at 2.79–2.91 Å, 3 Nd at 3.00–3.04 Å
Cu ×4; neighbours 5 Cu at 2.51–2.59 Å, 4 In at 2.72–2.79 Å, 3 Nd at 3.24–3.38 Å
Cu ×4; neighbours 7 Cu at 2.50–2.67 Å, 2 In at 2.85 Å, 3 Nd at 3.30–3.39 Å
Volume 228.3 Å³ per formula unit, formation energy -378 kJ/mol

Tl3MgVS4
Space group P1 (No. 1), 9 atoms in the conventional cell
Cell: a = 6.366 Å, b = 6.750 Å, c = 6.936 Å, α = 100.64 °, β = 112.88 °, γ = 110.45 °
Mg ×1; neighbours 3 S at 2.37–2.41 Å
Tl ×1; neighbours 5 S at 2.98–3.41 Å
Tl ×1; neighbours 5 S at 2.91–3.55 Å
Tl ×1; neighbours 3 S at 2.69–2.90 Å
V ×1; neighbours 4 S at 2.26–2.35 Å
S ×1; neighbours 1 V at 2.31 Å, 1 Mg at 2.37 Å, 3 Tl at 2.94–3.50 Å
S ×1; neighbours 1 V at 2.35 Å, 1 Mg at 2.41 Å, 4 Tl at 2.90–3.55 Å
S ×1; neighbours 1 V at 2.35 Å, 1 Mg at 2.39 Å, 3 Tl at 2.70–3.45 Å
S ×1; neighbours 1 V at 2.26 Å, 3 Tl at 2.69–3.03 Å
Volume 238.9 Å³ per formula unit, formation energy -536 kJ/mol